## Crystal structures of LiReN2 (calculated, ±0.6 kcal/mol)

1) P2_1, 48.6 Å³ per formula unit, energy above the lowest 1.1 kcal/mol; a = 5.347 Å, b = 5.542 Å, c = 6.587 Å, β = 94.6 °
   Li (0.407, 1.000, 0.116): 4 N at 2.01–2.20 Å
   Li (0.081, 0.485, 0.632): 4 N at 2.15–2.22 Å
   Re (0.477, 0.984, 0.632): 4 N at 1.82–2.04 Å, 1 Re at 2.62 Å
   Re (0.085, 0.472, 0.160): 4 N at 1.81–2.01 Å, 1 Re at 2.62 Å
   N (0.414, 0.629, 0.117): 2 Re at 1.89–2.00 Å, 2 Li at 2.01–2.05 Å
   N (0.114, 0.088, 0.652): 2 Re at 1.81–2.04 Å, 2 Li at 2.15–2.21 Å
   N (0.458, 0.643, 0.599): 2 Re at 1.82–1.91 Å, 2 Li at 2.11–2.22 Å
   N (0.029, 0.159, 0.093): 2 Re at 1.81–2.01 Å, 2 Li at 2.18–2.20 Å
2) Pbca, 48.9 Å³ per formula unit, energy above the lowest 0.0 kcal/mol; a = 5.683 Å, b = 10.426 Å, c = 13.205 Å
   Li (0.100, 0.531, 0.924): 4 N at 1.95–2.04 Å
   Li (0.278, 0.758, 0.811): 4 N at 2.15–2.31 Å
   Re (0.602, 0.493, 0.819): 4 N at 1.85–2.06 Å, 1 Re at 2.62 Å
   Re (0.799, 0.785, 0.922): 4 N at 1.81–2.04 Å, 1 Re at 2.62 Å
   N (0.085, 0.722, 0.955): 2 Re at 1.81–2.04 Å, 2 Li at 2.04–2.22 Å
   N (0.738, 0.971, 0.941): 2 Re at 1.87–1.99 Å, 2 Li at 1.95–2.03 Å
   N (0.631, 0.689, 0.834): 2 Re at 1.81–2.06 Å, 2 Li at 2.15–2.22 Å
   N (0.719, 0.978, 0.700): 2 Re at 1.85–1.88 Å, 2 Li at 2.01–2.31 Å
3) I-42d, 48.7 Å³ per formula unit, energy above the lowest 3.6 kcal/mol; a = 4.593 Å, c = 9.239 Å
   Li (0.000, 0.500, 0.750): 4 N at 2.11 Å
   Re (0.500, 0.000, 0.750): 4 N at 1.89 Å
   N (0.708, 0.250, 0.625): 2 Re at 1.89 Å, 2 Li at 2.11 Å


## Crystal structures of LiRhO2

a) Fd-3m, 37.4 Å³ per formula unit, energy above the lowest 0.6 kcal/mol; a = 8.424 Å; origin choice 2
   Li (0.250, 0.250, 0.500): 6 O at 2.17 Å
   Rh (0.500, 0.000, 0.500): 6 O at 2.05 Å
   O (0.243, 0.507, 0.507): 3 Rh at 2.05 Å, 3 Li at 2.17 Å

b) R-3m, 36.9 Å³ per formula unit, energy above the lowest 0.0 kcal/mol; a = 3.013 Å, c = 14.070 Å
   Li (0.333, 0.667, 0.167): 6 O at 2.15 Å
   Rh (0.667, 0.333, 0.333): 6 O at 2.05 Å
   O (0.667, 0.333, 0.077): 3 Rh at 2.05 Å, 3 Li at 2.15 Å